## Crystal structures (computed, from a machine-learned potential, ±4 kJ/mol per atom)

### Tm3Al5O12
Space group Ia-3d (No. 230), 160 atoms in the conventional cell
Cell: a = 11.908 Å
Tm ×24 at 0.1250 0.0000 0.2500
Al ×24 at 0.8750 0.5000 0.7500
Al ×16 at 0.0000 0.0000 0.0000
O ×96 at 0.1007 0.1982 0.2801
Volume 211.1 Å³ per formula unit, formation energy -7175 kJ/mol
Same arrangement of atoms: Fe5Bi3O12, Eu3Ga5O12, Tb3Ga5O12, Lu3Al5O12

---

### AlUO3
Space group Pm-3m (No. 221), 5 atoms in the conventional cell
Cell: a = 3.748 Å
U ×1 at 0.5000 0.5000 0.5000
Al ×1 at 0.0000 0.0000 0.0000
O ×3 at 0.0000 0.0000 0.5000
Volume 52.7 Å³ per formula unit, formation energy -1627 kJ/mol
Same arrangement of atoms: CuLaO3, CsBaO3, TlSiO3, LaMnO3

---

### AlV3O6
Space group P-3m1 (No. 164), 40 atoms in the conventional cell
Cell: a = 5.821 Å, c = 14.296 Å
Al ×2 at 0.0000 0.0000 0.8716
Al ×2 at 0.3333 0.6667 0.5457
V ×6 at 0.8299 0.6599 0.6674
V ×3 at 0.5000 0.0000 0.0000
V ×2 at 0.6667 0.3333 0.8265
V ×1 at 0.0000 0.0000 0.5000
O ×2 at 0.0000 0.0000 0.7469
O ×2 at 0.6667 0.3333 0.0635
O ×2 at 0.3333 0.6667 0.4210
O ×6 at 0.9680 0.4840 0.7411
O ×6 at 0.6635 0.8317 0.0853
O ×6 at 0.3275 0.1638 0.4167
Volume 104.9 Å³ per formula unit, formation energy -2613 kJ/mol

---

### AlVO3
Space group Amm2 (No. 38), 10 atoms in the conventional cell
Cell: a = 3.117 Å, b = 3.720 Å, c = 9.389 Å
Al ×2 at 0.0000 0.5000 0.4729
V ×2 at 0.5000 0.0000 0.6543
O ×2 at 0.0000 0.5000 0.2867
O ×2 at 0.0000 0.0000 0.5089
O ×2 at 0.5000 0.5000 0.5770
Volume 54.4 Å³ per formula unit, formation energy -1419 kJ/mol

---

### AlVO3
Space group R-3 (No. 148), 30 atoms in the conventional cell
Cell: a = 4.871 Å, c = 13.457 Å
Al ×6 at 0.0000 0.0000 0.1496
V ×6 at 0.3333 0.6667 0.0180
O ×18 at 0.9869 0.6881 0.2460
Volume 46.1 Å³ per formula unit, formation energy -1445 kJ/mol

---

### AlV2O4
Space group Imma (No. 74), 28 atoms in the conventional cell
Cell: a = 5.788 Å, b = 5.798 Å, c = 8.465 Å
Al ×4 at 0.2500 0.7500 0.7500
V ×4 at 0.5000 0.2500 0.8781
V ×4 at 0.0000 0.0000 0.0000
O ×8 at 0.7484 0.7500 0.9727
O ×8 at 0.0000 0.5272 0.7535
Volume 71.0 Å³ per formula unit, formation energy -1800 kJ/mol

---

### AlVO3
Space group P6_3/mmc (No. 194), 10 atoms in the conventional cell
Cell: a = 3.096 Å, c = 11.845 Å
Al ×2 at 0.0000 0.0000 0.0000
V ×2 at 0.3333 0.6667 0.2500
O ×4 at 0.6667 0.3333 0.9230
O ×2 at 0.0000 0.0000 0.7500
Volume 49.2 Å³ per formula unit, formation energy -1318 kJ/mol
Same arrangement of atoms: AlSnO3, CoAlO3, AlFeO3, InGaO3

---

### AlV2O4
Space group Fd-3m (No. 227), 56 atoms in the conventional cell, origin choice 2
Cell: a = 8.222 Å
Al ×8 at 0.6250 0.1250 0.1250
V ×16 at 0.5000 0.5000 0.0000
O ×32 at 0.5004 0.2496 0.0004
Volume 69.5 Å³ per formula unit, formation energy -1886 kJ/mol
Same arrangement of atoms: NiRh2S4, ZnGa2S4, MgIn2S4, MgSc2S4